# Crystal structures (calculated, from a machine-learned potential, ±0.7 kcal/mol per atom)

Tl3Cl
Space group P6_3/mmc (No. 194), 8 atoms in the conventional cell
Cell: a = 6.584 Å, c = 5.946 Å
Tl ×6 at 0.3360 0.1680 0.7500
Cl ×2 at 0.6667 0.3333 0.2500
Volume 111.6 Å³ per formula unit, formation energy -29 kcal/mol

Tl2Cl3
Space group Pnma (No. 62), 160 atoms in the conventional cell
Cell: a = 12.505 Å, b = 24.855 Å, c = 14.542 Å
Tl ×8 at 0.2552 0.3360 0.9263
Tl ×8 at 0.2296 0.3428 0.3906
Tl ×4 at 0.4238 0.7500 0.1277
Tl ×8 at 0.2512 0.9944 0.3961
Tl ×8 at 0.4298 0.5579 0.1141
Tl ×8 at 0.5940 0.4756 0.3550
Tl ×4 at 0.0941 0.2500 0.1355
Tl ×8 at 0.5851 0.8383 0.3552
Tl ×8 at 0.0786 0.8446 0.6781
Cl ×8 at 0.3387 0.0735 0.7811
Cl ×8 at 0.9172 0.9472 0.6278
Cl ×4 at 0.2592 0.2500 0.5474
Cl ×8 at 0.5171 0.1729 0.9826
Cl ×8 at 0.6910 0.5664 0.4800
Cl ×4 at 0.5952 0.2500 0.1820
Cl ×8 at 0.1565 0.5431 0.7679
Cl ×4 at 0.2029 0.7500 0.5934
Cl ×8 at 0.0820 0.4365 0.9196
Cl ×8 at 0.6109 0.1497 0.3492
Cl ×4 at 0.8852 0.2500 0.6986
Cl ×8 at 0.3690 0.6734 0.2347
Cl ×4 at 0.4398 0.7500 0.4601
Cl ×4 at 0.6084 0.7500 0.6654
Cl ×8 at 0.8379 0.4442 0.4738
Volume 141.2 Å³ per formula unit, formation energy -116 kcal/mol

TlCl
Space group Pm-3m (No. 221), 2 atoms in the conventional cell
Cell: a = 3.775 Å
Tl ×1 at 0.5000 0.5000 0.5000
Cl ×1 at 0.0000 0.0000 0.0000
Volume 53.8 Å³ per formula unit, formation energy -48 kcal/mol